# Crystal structures (computed, machine-learned potential, ±0.03 eV/atom)

LiNdTiO4
Space group P4/nmm (No. 129), 14 atoms in the conventional cell, origin choice 2
Cell: a = 3.712 Å, c = 11.941 Å
Li ×2 at 0.2500 0.7500 0.5000; neighbours 4 O at 1.99 Å
Nd ×2 at 0.7500 0.7500 0.1162; neighbours 9 O at 2.29–2.67 Å
Ti ×2 at 0.7500 0.7500 0.7096; neighbours 6 O at 1.77–2.57 Å
O ×2 at 0.7500 0.7500 0.9246; neighbours 5 Nd at 2.29–2.67 Å, 1 Ti at 2.57 Å
O ×2 at 0.7500 0.7500 0.5611; neighbours 1 Ti at 1.77 Å, 4 Li at 1.99 Å
O ×4 at 0.7500 0.2500 0.7498; neighbours 2 Ti at 1.92 Å, 2 Nd at 2.45 Å
Volume 82.3 Å³ per formula unit, formation energy −3.327 eV/atom

---

MgSmSe3
Space group P-1 (No. 2), 10 atoms in the conventional cell
Cell: a = 5.833 Å, b = 7.175 Å, c = 7.270 Å, α = 111.55 °, β = 97.20 °, γ = 113.78 °
Sm ×2 at 0.9331 0.1520 0.8057; neighbours 7 Se at 2.90–3.25 Å
Mg ×2 at 0.6694 0.3311 0.5008; neighbours 6 Se at 2.68–2.73 Å
Se ×2 at 0.1433 0.6013 0.8018; neighbours 2 Mg at 2.69 Å, 2 Sm at 2.95 Å
Se ×2 at 0.6819 0.6956 0.7983; neighbours 2 Mg at 2.68 Å, 2 Sm at 2.94–2.98 Å
Se ×2 at 0.3406 0.0777 0.6537; neighbours 2 Mg at 2.70–2.73 Å, 3 Sm at 2.90–3.25 Å
Volume 122.6 Å³ per formula unit, formation energy −1.476 eV/atom